Crystal structures (computed, machine-learned potential, ±0.03 eV per atom)

### MnTeO3
Space group Pnma (No. 62), 20 atoms in the conventional cell
Cell: a = 6.121 Å, b = 7.732 Å, c = 5.414 Å
Mn ×4 at 0.5000 0.5000 0.5000; neighbours 6 O at 2.18–2.31 Å
Te ×4 at 0.9926 0.7500 0.5143; neighbours 3 O at 1.89–1.91 Å
O ×4 at 0.4379 0.2500 0.6750; neighbours 1 Te at 1.89 Å, 2 Mn at 2.19 Å
O ×8 at 0.1769 0.5703 0.6370; neighbours 1 Te at 1.91 Å, 2 Mn at 2.18–2.31 Å
Volume 64.0 Å³ per formula unit, formation energy -7.89 eV per formula unit

---

### MgFe12O12F12
Space group Pm (No. 6), 37 atoms in the conventional cell
Cell: a = 9.526 Å, b = 3.064 Å, c = 14.099 Å, β = 91.65 °
Mg ×1 at 0.8027 0.5000 0.5487; neighbours 3 F at 1.80–1.91 Å, 1 O at 1.90 Å
Fe ×1 at 0.0093 0.5000 0.9923; neighbours 5 O at 1.97–2.00 Å, 1 F at 2.05 Å
Fe ×1 at 0.0132 0.5000 0.3249; neighbours 3 F at 1.98–2.10 Å, 3 O at 2.05–2.20 Å
Fe ×1 at 0.0139 0.5000 0.6991; neighbours 6 F at 1.93–2.32 Å
Fe ×1 at 0.8016 0.0000 0.1437; neighbours 3 O at 1.82–1.90 Å, 3 F at 1.97–2.49 Å
Fe ×1 at 0.7489 0.0000 0.3484; neighbours 4 O at 1.87–1.95 Å, 2 F at 2.19 Å
Fe ×1 at 0.7420 0.0000 0.8625; neighbours 3 O at 1.86–1.89 Å, 3 F at 2.14–2.29 Å
Fe ×1 at 0.4549 0.5000 0.3552; neighbours 3 O at 1.85–1.92 Å, 2 F at 2.06 Å
Fe ×1 at 0.5010 0.5000 0.0060; neighbours 4 O at 1.90–2.00 Å, 2 F at 2.15 Å
Fe ×1 at 0.4740 0.5000 0.6757; neighbours 3 O at 1.86–1.94 Å, 3 F at 1.95–2.14 Å
Fe ×1 at 0.2588 0.0000 0.1405; neighbours 3 O at 1.84–1.90 Å, 3 F at 2.14–2.20 Å
Fe ×1 at 0.2553 0.0000 0.5141; neighbours 3 O at 1.86–1.91 Å, 3 F at 2.08–2.17 Å
Fe ×1 at 0.2935 0.0000 0.8453; neighbours 3 O at 1.85–1.90 Å, 3 F at 2.08 Å
O ×1 at 0.9029 0.0000 0.2621; neighbours 4 Fe at 1.90–2.05 Å
O ×1 at 0.9188 0.0000 0.9221; neighbours 3 Fe at 1.86–2.00 Å
O ×1 at 0.8616 0.5000 0.0875; neighbours 3 Fe at 1.82–1.97 Å
O ×1 at 0.8296 0.5000 0.4157; neighbours 1 Mg at 1.90 Å, 3 Fe at 1.95–2.20 Å
O ×1 at 0.6577 0.5000 0.9151; neighbours 3 Fe at 1.89–2.00 Å
O ×1 at 0.5654 0.0000 0.3916; neighbours 3 Fe at 1.87–1.92 Å
O ×1 at 0.4166 0.0000 0.9490; neighbours 3 Fe at 1.85–1.90 Å
O ×1 at 0.3831 0.0000 0.6162; neighbours 3 Fe at 1.86–1.94 Å
O ×1 at 0.3651 0.5000 0.1072; neighbours 3 Fe at 1.90–1.95 Å
O ×1 at 0.3214 0.5000 0.4478; neighbours 3 Fe at 1.85–1.91 Å
O ×1 at 0.3616 0.5000 0.7818; neighbours 3 Fe at 1.86–1.90 Å
O ×1 at 0.1064 0.0000 0.0567; neighbours 3 Fe at 1.84–1.99 Å
F ×1 at 0.8928 0.0000 0.6040; neighbours 2 Mg at 1.91 Å, 2 Fe at 2.32 Å
F ×1 at 0.8372 0.5000 0.7627; neighbours 3 Fe at 1.93–2.29 Å
F ×1 at 0.6724 0.5000 0.2491; neighbours 4 Fe at 2.19–2.49 Å
F ×1 at 0.6219 0.5000 0.5825; neighbours 1 Mg at 1.80 Å, 1 Fe at 1.95 Å
F ×1 at 0.6121 0.0000 0.0845; neighbours 3 Fe at 1.97–2.15 Å
F ×1 at 0.5991 0.0000 0.7422; neighbours 3 Fe at 2.14 Å
F ×1 at 0.3713 0.0000 0.2739; neighbours 3 Fe at 2.06–2.14 Å
F ×1 at 0.1583 0.5000 0.2271; neighbours 3 Fe at 1.98–2.20 Å
F ×1 at 0.1711 0.5000 0.8996; neighbours 3 Fe at 2.05–2.08 Å
F ×1 at 0.1287 0.5000 0.5800; neighbours 3 Fe at 2.03–2.17 Å
F ×1 at 0.0912 0.0000 0.4134; neighbours 3 Fe at 2.08–2.10 Å
F ×1 at 0.1205 0.0000 0.7506; neighbours 3 Fe at 1.97–2.09 Å
Volume 411.3 Å³ per formula unit, formation energy -77.67 eV per formula unit


Crystal structures (±0.05 eV per atom)

CuAlF5
Space group Immm (No. 71), 14 atoms in the conventional cell
Cell: a = 3.532 Å, b = 6.122 Å, c = 7.266 Å
Al ×2 at 0.5000 0.5000 0.0000
Cu ×2 at 0.5000 0.5000 0.5000
F ×4 at 0.5000 0.7935 0.0000
F ×4 at 0.5000 0.5000 0.7535
F ×2 at 0.0000 0.5000 0.0000
Volume 78.6 Å³ per formula unit, formation energy -21.04 eV per formula unit

YSn2
Space group Cmcm (No. 63), 12 atoms in the conventional cell
Cell: a = 4.379 Å, b = 16.213 Å, c = 4.277 Å
Y ×4 at 0.5000 0.0992 0.7500
Sn ×4 at 0.5000 0.4373 0.7500
Sn ×4 at 0.0000 0.2489 0.7500
Volume 75.9 Å³ per formula unit, formation energy -2.14 eV per formula unit